# Crystal structure (calculated, machine-learned potential, ±0.7 kcal/mol per atom)

### BaGe4O9
Space group P321 (No. 150), 42 atoms in the conventional cell
Cell: a = 11.577 Å, c = 4.729 Å
Ba ×3 at 0.3317 0.3317 0.0000
Ge ×1 at 0.0000 0.0000 0.0000
Ge ×2 at 0.6667 0.3333 0.1022
Ge ×3 at 0.8211 0.8211 0.5000
Ge ×6 at 0.4873 0.1497 0.5927
O ×3 at 0.5177 0.5177 0.5000
O ×6 at 0.5938 0.1820 0.8763
O ×6 at 0.5138 0.2640 0.3269
O ×6 at 0.0887 0.1517 0.7644
O ×6 at 0.1113 0.3246 0.3076
Volume 183.0 Å³ per formula unit, formation energy −732 kcal/mol
Same arrangement of atoms: SrGe4O9

* * *

### Ba3GeO5
Space group P4/ncc (No. 130), 36 atoms in the conventional cell, origin choice 2
Cell: a = 7.279 Å, c = 11.603 Å
Ba ×4 at 0.2500 0.2500 0.0005
Ba ×8 at 0.4325 0.5675 0.7500
Ge ×4 at 0.2500 0.7500 0.0000
O ×4 at 0.2500 0.2500 0.2279
O ×16 at 0.3675 0.5998 0.4072
Volume 153.7 Å³ per formula unit, formation energy −595 kcal/mol